Crystal structures (calculated, machine-learned potential, ±5 kJ/mol per atom)

Lu3AlO6
Space group Cmc2_1 (No. 36), 40 atoms in the conventional cell
Cell: a = 8.625 Å, b = 10.786 Å, c = 5.254 Å
Lu ×8; neighbours 7 O at 2.14–2.51 Å
Lu ×4; neighbours 7 O at 2.20–2.37 Å
Al ×4; neighbours 4 O at 1.76–1.78 Å
O ×8; neighbours 4 Lu at 2.14–2.24 Å
O ×8; neighbours 1 Al at 1.77 Å, 3 Lu at 2.21–2.36 Å
O ×4; neighbours 1 Al at 1.78 Å, 4 Lu at 2.46–2.51 Å
O ×4; neighbours 1 Al at 1.76 Å, 3 Lu at 2.29–2.37 Å
Volume 122.2 Å³ per formula unit, formation energy -3708 kJ/mol

---

Pb2LuAl3O8
Space group Pn-3m (No. 224), 56 atoms in the conventional cell
Cell: a = 9.366 Å
Lu ×4; neighbours 8 O at 2.23–2.49 Å
Al ×12; neighbours 4 O at 1.73 Å
Pb ×8; neighbours 6 O at 2.33–3.06 Å
O ×24; neighbours 2 Al at 1.73 Å, 1 Lu at 2.49 Å, 1 Pb at 3.06 Å
O ×8; neighbours 1 Lu at 2.23 Å, 3 Pb at 2.33 Å
Volume 205.4 Å³ per formula unit, formation energy -3855 kJ/mol

---

Lu3Sc3Al2O12
Space group Ia-3d (No. 230), 160 atoms in the conventional cell
Cell: a = 12.340 Å
Lu ×24; neighbours 8 O at 2.34–2.42 Å
Sc ×24; neighbours 4 O at 1.94 Å
Al ×16; neighbours 6 O at 1.94 Å
O ×96; neighbours 1 Sc at 1.94 Å, 1 Al at 1.94 Å, 2 Lu at 2.34–2.42 Å
Volume 234.9 Å³ per formula unit, formation energy -7050 kJ/mol

---

LuOs2Al10
Space group Cmcm (No. 63), 52 atoms in the conventional cell
Cell: a = 9.050 Å, b = 10.138 Å, c = 9.056 Å
Lu ×4; neighbours 16 Al at 3.08–3.72 Å, 4 Os at 3.42 Å
Al ×8; neighbours 9 Al at 2.65–3.01 Å, 2 Os at 2.71 Å, 1 Lu at 3.15 Å
Al ×8; neighbours 8 Al at 2.61–3.01 Å, 2 Os at 2.63 Å, 1 Lu at 3.10 Å
Al ×8; neighbours 2 Os at 2.57 Å, 8 Al at 2.65–2.90 Å, 2 Lu at 3.08–3.72 Å
Al ×8; neighbours 8 Al at 2.61–2.90 Å, 2 Os at 2.63 Å, 2 Lu at 3.18 Å
Al ×8; neighbours 2 Os at 2.55 Å, 8 Al at 2.70–2.86 Å, 2 Lu at 3.31 Å
Os ×8; neighbours 10 Al at 2.55–2.71 Å, 2 Lu at 3.42 Å
Volume 207.7 Å³ per formula unit, formation energy -558 kJ/mol

---

LuPd5Al2
Space group I4/mmm (No. 139), 16 atoms in the conventional cell
Cell: a = 4.077 Å, c = 14.506 Å
Lu ×2; neighbours 12 Pd at 2.88–2.90 Å, 2 Al at 3.68 Å, 4 Lu at 4.08 Å
Al ×4; neighbours 8 Pd at 2.53–2.60 Å, 4 Al at 2.89 Å, 1 Lu at 3.68 Å
Pd ×8; neighbours 4 Al at 2.53–2.60 Å, 7 Pd at 2.88–3.12 Å, 2 Lu at 2.90 Å
Pd ×2; neighbours 4 Lu at 2.88 Å, 8 Pd at 2.90 Å
Volume 120.6 Å³ per formula unit, formation energy -778 kJ/mol

---

LuPtAl
Space group Pnma (No. 62), 12 atoms in the conventional cell
Cell: a = 6.692 Å, b = 4.337 Å, c = 7.636 Å
Lu ×4; neighbours 6 Pt at 2.81–3.73 Å, 6 Al at 3.02–3.21 Å, 6 Lu at 3.50–4.34 Å
Al ×4; neighbours 4 Pt at 2.56–2.63 Å, 6 Lu at 3.02–3.21 Å
Pt ×4; neighbours 4 Al at 2.56–2.63 Å, 6 Lu at 2.81–3.73 Å
Volume 55.4 Å³ per formula unit, formation energy -342 kJ/mol

---

Lu4Pt9Al24
Space group P-1 (No. 2), 37 atoms in the conventional cell
Cell: a = 7.434 Å, b = 7.436 Å, c = 12.981 Å, α = 79.04 °, β = 84.53 °, γ = 60.12 °
Lu ×2; neighbours 11 Al at 3.03–3.17 Å, 6 Pt at 3.23–3.50 Å, 3 Lu at 4.26–4.32 Å
Lu ×2; neighbours 11 Al at 3.02–3.17 Å, 6 Pt at 3.23–3.50 Å, 3 Lu at 4.26–4.32 Å
Al ×2; neighbours 3 Pt at 2.51–2.59 Å, 5 Al at 2.72–2.86 Å, 3 Lu at 3.02–3.17 Å
Al ×2; neighbours 4 Pt at 2.55–2.74 Å, 6 Al at 2.80–2.94 Å
Al ×2; neighbours 4 Pt at 2.53–2.66 Å, 6 Al at 2.88–2.91 Å, 1 Lu at 3.17 Å
Al ×2; neighbours 3 Pt at 2.49–2.53 Å, 5 Al at 2.81–2.89 Å, 2 Lu at 3.05 Å
Al ×2; neighbours 3 Pt at 2.49–2.53 Å, 5 Al at 2.81–2.89 Å, 2 Lu at 3.05 Å
Al ×2; neighbours 3 Pt at 2.49–2.52 Å, 5 Al at 2.80–2.88 Å, 2 Lu at 3.04 Å
Al ×2; neighbours 3 Pt at 2.51–2.59 Å, 5 Al at 2.72–2.86 Å, 3 Lu at 3.03–3.17 Å
Al ×2; neighbours 3 Pt at 2.54–2.62 Å, 5 Al at 2.76–2.82 Å, 2 Lu at 3.07 Å
Al ×2; neighbours 4 Pt at 2.53–2.66 Å, 6 Al at 2.88–2.91 Å, 1 Lu at 3.17 Å
Al ×2; neighbours 2 Pt at 2.47–2.53 Å, 6 Al at 2.66–2.85 Å, 2 Lu at 3.05–3.08 Å
Al ×2; neighbours 2 Pt at 2.47–2.54 Å, 6 Al at 2.66–2.82 Å, 2 Lu at 3.06 Å
Al ×2; neighbours 2 Pt at 2.48–2.54 Å, 6 Al at 2.66–2.84 Å, 2 Lu at 3.05–3.08 Å
Pt ×2; neighbours 8 Al at 2.47–2.74 Å, 2 Lu at 3.23 Å
Pt ×2; neighbours 8 Al at 2.51–2.62 Å, 4 Lu at 3.46–3.50 Å
Pt ×2; neighbours 8 Al at 2.47–2.73 Å, 2 Lu at 3.25 Å
Pt ×2; neighbours 8 Al at 2.48–2.73 Å, 2 Lu at 3.27 Å
Pt ×1; neighbours 8 Al at 2.54–2.59 Å, 4 Lu at 3.48 Å
Volume 610.9 Å³ per formula unit, formation energy -3261 kJ/mol

---

LuRe2Al10
Space group Cmcm (No. 63), 156 atoms in the conventional cell
Cell: a = 9.256 Å, b = 10.236 Å, c = 26.737 Å
Lu ×8; neighbours 16 Al at 3.04–3.51 Å, 4 Re at 3.38–3.47 Å
Lu ×4; neighbours 14 Al at 3.02–3.27 Å, 4 Re at 3.49 Å
Al ×8; neighbours 8 Al at 2.61–3.00 Å, 2 Re at 2.63 Å, 2 Lu at 3.12 Å
Al ×8; neighbours 2 Re at 2.60 Å, 6 Al at 2.64–2.88 Å, 1 Lu at 3.02 Å
Al ×8; neighbours 7 Al at 2.66–2.98 Å, 2 Re at 2.72 Å, 1 Lu at 3.04 Å
Al ×8; neighbours 8 Al at 2.61–2.95 Å, 2 Re at 2.67 Å, 1 Lu at 3.17 Å
Al ×16; neighbours 2 Re at 2.67–2.69 Å, 7 Al at 2.72–2.99 Å, 1 Lu at 3.23 Å
Al ×8; neighbours 7 Al at 2.64–2.88 Å, 2 Re at 2.78 Å, 1 Lu at 3.24 Å
Al ×8; neighbours 5 Al at 2.65–3.00 Å, 2 Re at 2.73 Å, 1 Lu at 3.08 Å
Al ×16; neighbours 2 Re at 2.59 Å, 7 Al at 2.64–2.98 Å, 2 Lu at 3.20–3.35 Å
Al ×8; neighbours 6 Al at 2.66–2.86 Å, 2 Re at 2.69 Å, 2 Lu at 3.09–3.27 Å
Al ×16; neighbours 2 Re at 2.53 Å, 8 Al at 2.63–2.88 Å, 2 Lu at 3.39–3.51 Å
Al ×8; neighbours 2 Re at 2.60 Å, 6 Al at 2.63–2.85 Å, 2 Lu at 3.19 Å
Al ×8; neighbours 2 Re at 2.64 Å, 8 Al at 2.65–2.98 Å, 2 Lu at 3.22–3.27 Å
Re ×16; neighbours 10 Al at 2.53–2.78 Å, 2 Lu at 3.38–3.49 Å
Re ×8; neighbours 10 Al at 2.54–2.73 Å, 2 Lu at 3.47 Å
Volume 211.1 Å³ per formula unit, formation energy -431 kJ/mol


Crystal structures (±0.05 eV/atom)

### Lu2RuAl
Space group Fm-3m (No. 225), 16 atoms in the conventional cell
Cell: a = 6.811 Å
Lu ×8 at 0.2500 0.7500 0.2500; neighbours 4 Ru at 2.95 Å, 4 Al at 2.95 Å, 6 Lu at 3.41 Å
Al ×4 at 0.0000 0.5000 0.5000; neighbours 8 Lu at 2.95 Å
Ru ×4 at 0.5000 0.5000 0.5000; neighbours 8 Lu at 2.95 Å
Volume 79.0 Å³ per formula unit, formation energy -0.420 eV/atom
Same arrangement of atoms: Gd2AgZn, LiAc2Ge, Y2CuAu, LiLu2Ga

### Lu2AlSi2
Space group Immm (No. 71), 10 atoms in the conventional cell
Cell: a = 3.992 Å, b = 5.623 Å, c = 8.381 Å
Lu ×4 at 0.0000 0.0000 0.2109; neighbours 6 Si at 2.92 Å, 4 Al at 3.14–3.32 Å, 7 Lu at 3.51–3.99 Å
Al ×2 at 0.0000 0.5000 0.0000; neighbours 4 Si at 2.57 Å, 8 Lu at 3.14–3.32 Å
Si ×4 at 0.5000 0.7891 0.0000; neighbours 1 Si at 2.37 Å, 2 Al at 2.57 Å, 6 Lu at 2.92 Å
Volume 94.1 Å³ per formula unit, formation energy -0.736 eV/atom